Relaxed crystal structures (computed, machine-learned potential, ±1.2 kcal/mol per atom)

KFeCPO7
Space group P-1 (No. 2), 22 atoms in the conventional cell
Cell: a = 4.891 Å, b = 6.257 Å, c = 9.348 Å, α = 86.32 °, β = 80.42 °, γ = 86.17 °
K ×2; neighbours 10 O at 2.83–3.26 Å
Fe ×2; neighbours 6 O at 1.85–2.03 Å
P ×2; neighbours 4 O at 1.52–1.55 Å
C ×2; neighbours 3 O at 1.22–1.31 Å
O ×2; neighbours 1 C at 1.22 Å, 2 K at 2.83–2.92 Å
O ×2; neighbours 1 C at 1.31 Å, 1 Fe at 1.98 Å, 2 K at 3.01–3.24 Å
O ×2; neighbours 1 C at 1.31 Å, 1 Fe at 1.94 Å, 1 K at 3.26 Å
O ×2; neighbours 1 P at 1.52 Å, 1 Fe at 2.03 Å, 2 K at 2.85–2.94 Å
O ×2; neighbours 1 P at 1.52 Å, 1 Fe at 1.98 Å, 1 K at 2.85 Å
O ×2; neighbours 1 P at 1.54 Å, 1 Fe at 1.85 Å, 1 K at 3.13 Å
O ×2; neighbours 1 P at 1.55 Å, 1 Fe at 1.87 Å, 1 K at 2.91 Å
Volume 140.5 Å³ per formula unit, formation energy −482 kcal/mol

K3FeCPO7
Space group P-1 (No. 2), 26 atoms in the conventional cell
Cell: a = 5.570 Å, b = 6.880 Å, c = 9.387 Å, α = 92.30 °, β = 90.35 °, γ = 90.17 °
K ×2; neighbours 8 O at 2.67–3.51 Å
K ×2; neighbours 9 O at 2.71–3.31 Å
K ×2; neighbours 9 O at 2.71–3.21 Å
Fe ×2; neighbours 6 O at 1.99–2.23 Å
P ×2; neighbours 4 O at 1.53–1.55 Å
C ×2; neighbours 3 O at 1.28–1.30 Å
O ×2; neighbours 1 C at 1.28 Å, 5 K at 2.76–3.11 Å
O ×2; neighbours 1 C at 1.29 Å, 1 Fe at 2.23 Å, 3 K at 2.67–2.77 Å
O ×2; neighbours 1 C at 1.30 Å, 1 Fe at 2.15 Å, 4 K at 2.68–3.51 Å
O ×2; neighbours 1 P at 1.53 Å, 1 Fe at 2.06 Å, 4 K at 2.71–3.31 Å
O ×2; neighbours 1 P at 1.55 Å, 1 Fe at 1.99 Å, 4 K at 2.84–3.05 Å
O ×2; neighbours 1 P at 1.54 Å, 1 Fe at 2.19 Å, 3 K at 2.70–2.85 Å
O ×2; neighbours 1 P at 1.54 Å, 1 Fe at 2.23 Å, 3 K at 2.68–2.84 Å
Volume 179.7 Å³ per formula unit, formation energy −655 kcal/mol

La2Fe2Si2C
Space group C2/m (No. 12), 14 atoms in the conventional cell
Cell: a = 10.988 Å, b = 4.043 Å, c = 7.099 Å, β = 128.35 °
La ×4; neighbours 2 C at 2.71 Å, 6 Si at 3.08–3.53 Å, 6 Fe at 3.13–3.42 Å, 6 La at 3.61–4.04 Å
Fe ×4; neighbours 1 C at 1.82 Å, 3 Si at 2.32 Å, 2 Fe at 2.98 Å, 6 La at 3.13–3.42 Å
Si ×4; neighbours 3 Fe at 2.32 Å, 6 La at 3.08–3.53 Å
C ×2; neighbours 2 Fe at 1.82 Å, 4 La at 2.71 Å
Volume 123.7 Å³ per formula unit, formation energy −93 kcal/mol

Li12MnFe3C4P4O28
Space group Pm (No. 6), 52 atoms in the conventional cell
Cell: a = 8.457 Å, b = 6.354 Å, c = 9.831 Å, β = 96.78 °
Li ×1; neighbours 4 O at 1.85–2.10 Å
Li ×1; neighbours 4 O at 1.85–2.12 Å
Li ×2; neighbours 5 O at 2.09–2.18 Å
Li ×2; neighbours 5 O at 2.09–2.18 Å
Li ×2; neighbours 5 O at 2.09–2.18 Å
Li ×2; neighbours 5 O at 2.09–2.19 Å
Li ×1; neighbours 4 O at 1.86–2.10 Å
Li ×1; neighbours 4 O at 1.86–2.08 Å
Mn ×1; neighbours 6 O at 2.04–2.37 Å
Fe ×1; neighbours 6 O at 2.01–2.27 Å
Fe ×1; neighbours 6 O at 2.01–2.28 Å
Fe ×1; neighbours 6 O at 2.01–2.26 Å
P ×1; neighbours 4 O at 1.51–1.54 Å
P ×1; neighbours 4 O at 1.52–1.54 Å
P ×1; neighbours 4 O at 1.51–1.55 Å
P ×1; neighbours 4 O at 1.52–1.55 Å
C ×1; neighbours 3 O at 1.28–1.30 Å
C ×1; neighbours 3 O at 1.27–1.30 Å
C ×1; neighbours 3 O at 1.28–1.29 Å
C ×1; neighbours 3 O at 1.27–1.30 Å
O ×1; neighbours 1 C at 1.28 Å, 1 Li at 1.86 Å, 1 Fe at 2.27 Å
O ×1; neighbours 1 C at 1.28 Å, 3 Li at 1.95–2.11 Å
O ×1; neighbours 1 C at 1.27 Å, 1 Li at 1.86 Å, 1 Fe at 2.28 Å
O ×1; neighbours 1 C at 1.30 Å, 2 Li at 2.13 Å, 1 Fe at 2.20 Å
O ×1; neighbours 1 C at 1.29 Å, 3 Li at 1.95–2.09 Å
O ×1; neighbours 1 C at 1.30 Å, 2 Li at 2.13 Å, 1 Fe at 2.19 Å
O ×2; neighbours 1 P at 1.54 Å, 1 Fe at 2.01 Å, 2 Li at 2.10–2.13 Å
O ×2; neighbours 1 P at 1.54 Å, 1 Fe at 2.01 Å, 2 Li at 2.09–2.12 Å
O ×1; neighbours 1 P at 1.51 Å, 1 Fe at 2.13 Å, 2 Li at 2.18 Å
O ×1; neighbours 1 P at 1.54 Å, 1 Fe at 2.15 Å, 2 Li at 2.17 Å
O ×1; neighbours 1 P at 1.52 Å, 1 Fe at 2.12 Å, 2 Li at 2.18 Å
O ×1; neighbours 1 P at 1.54 Å, 1 Mn at 2.13 Å, 2 Li at 2.16 Å
O ×1; neighbours 1 P at 1.54 Å, 1 Fe at 2.15 Å, 2 Li at 2.17 Å
O ×1; neighbours 1 P at 1.51 Å, 1 Mn at 2.16 Å, 2 Li at 2.18 Å
O ×1; neighbours 1 P at 1.55 Å, 1 Fe at 2.16 Å, 2 Li at 2.18 Å
O ×1; neighbours 1 P at 1.52 Å, 1 Fe at 2.15 Å, 2 Li at 2.19 Å
O ×2; neighbours 1 P at 1.55 Å, 1 Fe at 2.01 Å, 2 Li at 2.10 Å
O ×2; neighbours 1 P at 1.54 Å, 1 Mn at 2.04 Å, 2 Li at 2.08 Å
O ×1; neighbours 1 C at 1.29 Å, 2 Li at 2.14 Å, 1 Fe at 2.20 Å
O ×1; neighbours 1 C at 1.28 Å, 3 Li at 1.95–2.11 Å
O ×1; neighbours 1 C at 1.30 Å, 2 Li at 2.15 Å, 1 Mn at 2.24 Å
O ×1; neighbours 1 C at 1.28 Å, 1 Li at 1.85 Å, 1 Fe at 2.26 Å
O ×1; neighbours 1 C at 1.28 Å, 3 Li at 1.96–2.09 Å
O ×1; neighbours 1 C at 1.27 Å, 1 Li at 1.85 Å, 1 Mn at 2.37 Å
Volume 524.6 Å³ per formula unit, formation energy −2700 kcal/mol

Li6MnFeC2P2O14
Space group Pm (No. 6), 26 atoms in the conventional cell
Cell: a = 4.914 Å, b = 6.386 Å, c = 8.473 Å, β = 96.77 °
Li ×1; neighbours 4 O at 1.85–2.12 Å
Li ×1; neighbours 4 O at 1.86–2.09 Å
Li ×2; neighbours 5 O at 2.10–2.20 Å
Li ×2; neighbours 5 O at 2.08–2.21 Å
Mn ×1; neighbours 6 O at 2.05–2.35 Å
Fe ×1; neighbours 6 O at 2.02–2.28 Å
P ×1; neighbours 4 O at 1.52–1.54 Å
P ×1; neighbours 4 O at 1.52–1.55 Å
C ×1; neighbours 3 O at 1.27–1.30 Å
C ×1; neighbours 3 O at 1.27–1.30 Å
O ×1; neighbours 1 C at 1.27 Å, 1 Li at 1.86 Å, 1 Fe at 2.28 Å
O ×1; neighbours 1 C at 1.29 Å, 3 Li at 1.95–2.10 Å
O ×1; neighbours 1 C at 1.30 Å, 2 Li at 2.13 Å, 1 Fe at 2.19 Å
O ×1; neighbours 1 P at 1.52 Å, 1 Fe at 2.12 Å, 2 Li at 2.20 Å
O ×1; neighbours 1 P at 1.54 Å, 1 Mn at 2.14 Å, 2 Li at 2.16 Å
O ×1; neighbours 1 P at 1.55 Å, 1 Fe at 2.16 Å, 2 Li at 2.18 Å
O ×1; neighbours 1 P at 1.52 Å, 1 Mn at 2.18 Å, 2 Li at 2.21 Å
O ×1; neighbours 1 C at 1.30 Å, 2 Li at 2.16 Å, 1 Mn at 2.25 Å
O ×1; neighbours 1 C at 1.28 Å, 3 Li at 1.96–2.10 Å
O ×1; neighbours 1 C at 1.27 Å, 1 Li at 1.85 Å, 1 Mn at 2.35 Å
O ×2; neighbours 1 P at 1.54 Å, 1 Fe at 2.02 Å, 2 Li at 2.10–2.12 Å
O ×2; neighbours 1 P at 1.54 Å, 1 Mn at 2.05 Å, 2 Li at 2.08 Å
Volume 264.0 Å³ per formula unit, formation energy −1365 kcal/mol

Na3Li3Fe2C2P2O14
Space group P1 (No. 1), 52 atoms in the conventional cell
Cell: a = 6.584 Å, b = 8.591 Å, c = 9.987 Å, α = 91.23 °, β = 90.30 °, γ = 90.69 °
Na ×1; neighbours 6 O at 2.23–2.64 Å
Na ×1; neighbours 6 O at 2.21–2.66 Å
Na ×1; neighbours 7 O at 2.32–2.84 Å
Na ×1; neighbours 7 O at 2.30–2.90 Å
Na ×1; neighbours 7 O at 2.32–2.66 Å
Na ×1; neighbours 7 O at 2.30–2.84 Å
Li ×1; neighbours 4 O at 2.00–2.12 Å
Li ×1; neighbours 4 O at 2.00–2.08 Å
Li ×1; neighbours 4 O at 2.01–2.07 Å
Li ×1; neighbours 4 O at 2.03–2.05 Å
Li ×1; neighbours 4 O at 1.94–2.30 Å
Li ×1; neighbours 3 O at 1.93–2.03 Å
Fe ×1; neighbours 5 O at 2.04–2.12 Å
Fe ×1; neighbours 5 O at 2.05–2.11 Å
Fe ×1; neighbours 6 O at 2.07–2.23 Å
Fe ×1; neighbours 6 O at 2.07–2.23 Å
P ×1; neighbours 4 O at 1.53–1.55 Å
P ×1; neighbours 4 O at 1.53–1.55 Å
P ×1; neighbours 4 O at 1.53 Å
P ×1; neighbours 4 O at 1.53–1.55 Å
C ×1; neighbours 3 O at 1.28 Å
C ×1; neighbours 3 O at 1.28 Å
C ×1; neighbours 3 O at 1.28 Å
C ×1; neighbours 3 O at 1.28 Å
O ×1; neighbours 1 C at 1.28 Å, 1 Li at 2.00 Å, 3 Na at 2.32–2.66 Å
O ×1; neighbours 1 C at 1.28 Å, 1 Li at 2.01 Å, 3 Na at 2.30–2.64 Å
O ×1; neighbours 1 C at 1.28 Å, 1 Li at 1.93 Å, 1 Na at 2.56 Å
O ×1; neighbours 1 C at 1.28 Å, 1 Li at 1.94 Å, 1 Na at 2.46 Å
O ×1; neighbours 1 C at 1.29 Å, 1 Fe at 2.04 Å, 1 Na at 2.34 Å
O ×1; neighbours 1 C at 1.29 Å, 1 Fe at 2.05 Å, 1 Na at 2.33 Å
O ×1; neighbours 1 P at 1.54 Å, 1 Li at 2.04 Å, 1 Fe at 2.12 Å, 2 Na at 2.36–2.84 Å
O ×1; neighbours 1 P at 1.53 Å, 1 Fe at 2.07 Å, 2 Na at 2.39–2.44 Å
O ×1; neighbours 1 P at 1.53 Å, 1 Fe at 2.06 Å, 2 Na at 2.32–2.38 Å
O ×1; neighbours 1 P at 1.54 Å, 1 Li at 2.03 Å, 1 Fe at 2.11 Å, 2 Na at 2.51–2.90 Å
O ×1; neighbours 1 P at 1.55 Å, 1 Li at 2.02 Å, 1 Fe at 2.07 Å, 1 Na at 2.49 Å
O ×1; neighbours 1 P at 1.54 Å, 1 Fe at 2.11 Å, 1 Li at 2.12 Å, 1 Na at 2.33 Å
O ×1; neighbours 1 P at 1.55 Å, 1 Li at 2.00 Å, 1 Fe at 2.07 Å, 1 Na at 2.51 Å
O ×1; neighbours 1 P at 1.54 Å, 1 Li at 2.08 Å, 1 Fe at 2.10 Å, 1 Na at 2.34 Å
O ×1; neighbours 1 P at 1.53 Å, 1 Li at 2.03 Å, 1 Fe at 2.13 Å, 1 Na at 2.32 Å
O ×1; neighbours 1 P at 1.54 Å, 1 Fe at 2.05 Å, 1 Li at 2.06 Å, 1 Na at 2.47 Å
O ×1; neighbours 1 P at 1.53 Å, 1 Li at 2.05 Å, 1 Fe at 2.14 Å, 1 Na at 2.30 Å
O ×1; neighbours 1 P at 1.55 Å, 1 Li at 2.03 Å, 1 Fe at 2.05 Å, 1 Na at 2.48 Å
O ×1; neighbours 1 P at 1.53 Å, 1 Fe at 2.11 Å, 1 Li at 2.30 Å, 2 Na at 2.48–2.66 Å
O ×1; neighbours 1 P at 1.54 Å, 2 Li at 2.04–2.08 Å, 1 Fe at 2.11 Å
O ×1; neighbours 1 P at 1.53 Å, 1 Fe at 2.07 Å, 2 Na at 2.41–2.84 Å
O ×1; neighbours 1 P at 1.54 Å, 2 Li at 2.03–2.07 Å, 1 Fe at 2.12 Å
O ×1; neighbours 1 C at 1.28 Å, 1 Fe at 2.23 Å, 2 Na at 2.37 Å
O ×1; neighbours 1 C at 1.28 Å, 1 Fe at 2.23 Å, 2 Na at 2.36–2.39 Å
O ×1; neighbours 1 C at 1.28 Å, 1 Fe at 2.17 Å, 2 Na at 2.21–2.45 Å
O ×1; neighbours 1 C at 1.28 Å, 1 Fe at 2.17 Å, 2 Na at 2.23–2.52 Å
O ×1; neighbours 1 C at 1.28 Å, 2 Li at 1.98–2.01 Å, 1 Na at 2.34 Å
O ×1; neighbours 1 C at 1.29 Å, 2 Li at 1.97–2.03 Å, 1 Na at 2.33 Å
Volume 282.4 Å³ per formula unit, formation energy −1315 kcal/mol

Na3Li3Fe2C2P2O14
Space group P1 (No. 1), 52 atoms in the conventional cell
Cell: a = 6.532 Å, b = 8.565 Å, c = 10.054 Å, α = 87.38 °, β = 89.37 °, γ = 84.10 °
Na ×1; neighbours 6 O at 2.19–2.72 Å
Na ×1; neighbours 7 O at 2.31–2.60 Å
Na ×1; neighbours 7 O at 2.24–2.90 Å
Na ×1; neighbours 7 O at 2.19–3.03 Å
Na ×1; neighbours 7 O at 2.30–2.73 Å
Na ×1; neighbours 7 O at 2.33–2.77 Å
Li ×1; neighbours 4 O at 1.98–2.18 Å
Li ×1; neighbours 4 O at 1.96–2.09 Å
Li ×1; neighbours 4 O at 1.96–2.05 Å
Li ×1; neighbours 4 O at 2.00–2.11 Å
Li ×1; neighbours 4 O at 1.99–2.29 Å
Li ×1; neighbours 4 O at 1.98–2.45 Å
Fe ×1; neighbours 6 O at 2.05–2.37 Å
Fe ×1; neighbours 6 O at 2.04–2.40 Å
Fe ×1; neighbours 6 O at 2.04–2.34 Å
Fe ×1; neighbours 6 O at 2.05–2.31 Å
P ×1; neighbours 4 O at 1.53–1.55 Å
P ×1; neighbours 4 O at 1.53–1.55 Å
P ×1; neighbours 4 O at 1.53–1.55 Å
P ×1; neighbours 4 O at 1.52–1.55 Å
C ×1; neighbours 3 O at 1.27–1.30 Å
C ×1; neighbours 3 O at 1.28–1.29 Å
C ×1; neighbours 3 O at 1.28 Å
C ×1; neighbours 3 O at 1.27–1.29 Å
O ×1; neighbours 1 C at 1.28 Å, 2 Li at 2.04–2.18 Å, 2 Na at 2.31–2.68 Å
O ×1; neighbours 1 C at 1.27 Å, 3 Na at 2.19–2.27 Å
O ×1; neighbours 1 C at 1.29 Å, 1 Li at 1.98 Å, 1 Fe at 2.37 Å, 2 Na at 2.56–2.90 Å
O ×1; neighbours 1 C at 1.28 Å, 1 Li at 1.99 Å, 1 Fe at 2.40 Å, 1 Na at 2.60 Å
O ×1; neighbours 1 C at 1.30 Å, 1 Fe at 2.19 Å, 1 Li at 2.29 Å, 1 Na at 2.35 Å
O ×1; neighbours 1 C at 1.29 Å, 1 Fe at 2.16 Å, 2 Na at 2.32–2.42 Å, 1 Li at 2.45 Å
O ×1; neighbours 1 P at 1.55 Å, 1 Li at 2.02 Å, 1 Fe at 2.08 Å, 1 Na at 2.35 Å
O ×1; neighbours 1 P at 1.53 Å, 1 Fe at 2.05 Å, 2 Na at 2.41–2.59 Å
O ×1; neighbours 1 P at 1.55 Å, 1 Fe at 2.07 Å, 1 Li at 2.09 Å, 2 Na at 2.30–2.83 Å
O ×1; neighbours 1 P at 1.54 Å, 1 Fe at 2.04 Å, 3 Na at 2.42–3.03 Å
O ×1; neighbours 1 P at 1.55 Å, 1 Li at 1.96 Å, 1 Fe at 2.08 Å, 1 Na at 2.43 Å
O ×1; neighbours 1 P at 1.53 Å, 1 Li at 2.02 Å, 1 Fe at 2.11 Å, 1 Na at 2.37 Å
O ×1; neighbours 1 P at 1.54 Å, 1 Fe at 2.09 Å, 2 Na at 2.31–2.44 Å
O ×1; neighbours 1 P at 1.52 Å, 1 Fe at 2.10 Å, 2 Na at 2.24–2.30 Å
O ×1; neighbours 1 P at 1.53 Å, 1 Li at 2.05 Å, 1 Fe at 2.13 Å, 1 Na at 2.40 Å
O ×1; neighbours 1 P at 1.54 Å, 1 Li at 1.96 Å, 1 Fe at 2.09 Å, 1 Na at 2.49 Å
O ×1; neighbours 1 P at 1.53 Å, 1 Li at 2.00 Å, 1 Fe at 2.10 Å, 1 Na at 2.33 Å
O ×1; neighbours 1 P at 1.55 Å, 1 Li at 2.03 Å, 1 Fe at 2.12 Å, 1 Na at 2.40 Å
O ×1; neighbours 1 P at 1.53 Å, 1 Fe at 2.04 Å, 2 Na at 2.48–2.73 Å
O ×1; neighbours 1 P at 1.55 Å, 2 Li at 2.01–2.11 Å, 1 Fe at 2.10 Å
O ×1; neighbours 1 P at 1.53 Å, 1 Fe at 2.05 Å, 2 Na at 2.40–2.77 Å
O ×1; neighbours 1 P at 1.55 Å, 2 Li at 1.99–2.05 Å, 1 Fe at 2.08 Å
O ×1; neighbours 1 C at 1.29 Å, 1 Li at 2.10 Å, 1 Fe at 2.34 Å, 1 Na at 2.39 Å
O ×1; neighbours 1 C at 1.29 Å, 1 Fe at 2.15 Å, 2 Na at 2.37–2.72 Å
O ×1; neighbours 1 C at 1.28 Å, 1 Fe at 2.15 Å, 2 Na at 2.19–2.61 Å
O ×1; neighbours 1 C at 1.29 Å, 1 Li at 1.98 Å, 1 Fe at 2.31 Å, 1 Na at 2.57 Å
O ×1; neighbours 1 C at 1.27 Å, 2 Li at 2.03–2.05 Å, 1 Na at 2.30 Å
O ×1; neighbours 1 C at 1.28 Å, 2 Li at 2.01 Å, 1 Na at 2.37 Å
Volume 279.5 Å³ per formula unit, formation energy −1317 kcal/mol

Na2LiFeCPO7
Space group P1 (No. 1), 52 atoms in the conventional cell
Cell: a = 6.661 Å, b = 8.660 Å, c = 10.050 Å, α = 87.79 °, β = 89.81 °, γ = 88.65 °
Na ×1; neighbours 5 O at 2.19–2.49 Å
Na ×1; neighbours 7 O at 2.32–2.77 Å
Na ×1; neighbours 7 O at 2.31–2.88 Å
Na ×1; neighbours 7 O at 2.30–2.87 Å
Na ×1; neighbours 7 O at 2.30–2.80 Å
Na ×1; neighbours 7 O at 2.27–2.83 Å
Na ×1; neighbours 7 O at 2.26–2.82 Å
Na ×1; neighbours 7 O at 2.27–2.80 Å
Li ×1; neighbours 4 O at 2.01–2.23 Å
Li ×1; neighbours 4 O at 2.04–2.14 Å
Li ×1; neighbours 4 O at 1.94–2.29 Å
Li ×1; neighbours 4 O at 1.95–2.15 Å
Fe ×1; neighbours 5 O at 2.03–2.16 Å
Fe ×1; neighbours 6 O at 2.05–2.55 Å
Fe ×1; neighbours 6 O at 2.05–2.36 Å
Fe ×1; neighbours 6 O at 2.06–2.35 Å
P ×1; neighbours 4 O at 1.53–1.55 Å
P ×1; neighbours 4 O at 1.53–1.55 Å
P ×1; neighbours 4 O at 1.54 Å
P ×1; neighbours 4 O at 1.53 Å
C ×1; neighbours 3 O at 1.28 Å
C ×1; neighbours 3 O at 1.28–1.29 Å
C ×1; neighbours 3 O at 1.28–1.30 Å
C ×1; neighbours 3 O at 1.28 Å
O ×1; neighbours 1 C at 1.28 Å, 1 Li at 2.05 Å, 2 Na at 2.29–2.32 Å
O ×1; neighbours 1 C at 1.28 Å, 1 Li at 2.04 Å, 2 Na at 2.30 Å
O ×1; neighbours 1 C at 1.29 Å, 1 Li at 1.99 Å, 2 Na at 2.77–2.87 Å
O ×1; neighbours 1 C at 1.28 Å, 1 Li at 1.94 Å, 1 Fe at 2.55 Å, 1 Na at 2.77 Å
O ×1; neighbours 1 C at 1.29 Å, 1 Fe at 2.03 Å, 1 Na at 2.36 Å
O ×1; neighbours 1 C at 1.29 Å, 1 Fe at 2.05 Å, 2 Na at 2.30–2.36 Å
O ×1; neighbours 1 P at 1.54 Å, 1 Fe at 2.16 Å, 3 Na at 2.47–2.66 Å
O ×1; neighbours 1 P at 1.53 Å, 1 Fe at 2.11 Å, 2 Na at 2.31–2.33 Å
O ×1; neighbours 1 P at 1.54 Å, 1 Fe at 2.13 Å, 1 Li at 2.23 Å, 2 Na at 2.37–2.88 Å
O ×1; neighbours 1 P at 1.55 Å, 2 Li at 2.05–2.11 Å, 1 Fe at 2.15 Å, 1 Na at 2.85 Å
O ×1; neighbours 1 P at 1.55 Å, 1 Li at 2.04 Å, 1 Fe at 2.08 Å, 1 Na at 2.51 Å
O ×1; neighbours 1 P at 1.54 Å, 1 Fe at 2.07 Å, 1 Li at 2.14 Å, 1 Na at 2.38 Å
O ×1; neighbours 1 P at 1.54 Å, 1 Fe at 2.07 Å, 2 Na at 2.38–2.43 Å
O ×1; neighbours 1 P at 1.53 Å, 1 Fe at 2.03 Å, 2 Na at 2.32–2.34 Å
O ×1; neighbours 1 P at 1.53 Å, 1 Fe at 2.06 Å, 2 Na at 2.27–2.31 Å
O ×1; neighbours 1 P at 1.54 Å, 1 Fe at 2.04 Å, 2 Na at 2.36–2.39 Å
O ×1; neighbours 1 P at 1.53 Å, 1 Fe at 2.05 Å, 2 Na at 2.32–2.34 Å
O ×1; neighbours 1 P at 1.54 Å, 1 Fe at 2.05 Å, 2 Na at 2.39 Å
O ×1; neighbours 1 P at 1.54 Å, 1 Li at 2.06 Å, 1 Fe at 2.14 Å, 2 Na at 2.36–2.80 Å
O ×1; neighbours 1 P at 1.54 Å, 1 Fe at 2.13 Å, 1 Li at 2.29 Å, 2 Na at 2.36–2.83 Å
O ×1; neighbours 1 P at 1.54 Å, 1 Li at 2.14 Å, 1 Fe at 2.15 Å, 2 Na at 2.37–2.82 Å
O ×1; neighbours 1 P at 1.54 Å, 1 Li at 2.15 Å, 1 Fe at 2.15 Å, 2 Na at 2.39–2.80 Å
O ×1; neighbours 1 C at 1.30 Å, 1 Fe at 2.16 Å, 3 Na at 2.41–2.49 Å
O ×1; neighbours 1 C at 1.29 Å, 1 Fe at 2.07 Å, 2 Na at 2.26–2.27 Å
O ×1; neighbours 1 C at 1.28 Å, 1 Li at 2.01 Å, 1 Fe at 2.36 Å, 2 Na at 2.64–2.71 Å
O ×1; neighbours 1 C at 1.28 Å, 3 Na at 2.19–2.75 Å, 1 Fe at 2.35 Å
O ×1; neighbours 1 C at 1.28 Å, 1 Li at 1.95 Å, 2 Na at 2.27–2.30 Å
O ×1; neighbours 1 C at 1.28 Å, 1 Li at 1.95 Å, 2 Na at 2.29 Å
Volume 144.8 Å³ per formula unit, formation energy −656 kcal/mol